# Relaxed crystal structures (calculated, from a machine-learned potential, ±1.2 kcal/mol per atom)

TiCu2Al
Space group Fm-3m (No. 225), 16 atoms in the conventional cell
Cell: a = 6.002 Å
Ti ×4 at 0.0000 0.0000 0.5000; neighbours 8 Cu at 2.60 Å, 6 Al at 3.00 Å
Al ×4 at 0.5000 0.5000 0.0000; neighbours 8 Cu at 2.60 Å, 6 Ti at 3.00 Å
Cu ×8 at 0.2500 0.2500 0.7500; neighbours 4 Ti at 2.60 Å, 4 Al at 2.60 Å, 6 Cu at 3.00 Å
Volume 54.1 Å³ per formula unit, formation energy -28 kcal/mol
Same arrangement of atoms: DyTmAg2, NbCrTc2, Pm2RhAg, ZrRh2In

---

TmCu6Al6
Space group Immm (No. 71), 26 atoms in the conventional cell
Cell: a = 5.028 Å, b = 8.524 Å, c = 8.664 Å
Tm ×2 at 0.0000 0.5000 0.5000; neighbours 8 Al at 2.95–3.05 Å, 12 Cu at 3.19–3.29 Å
Al ×4 at 0.5000 0.0000 0.3478; neighbours 6 Cu at 2.62–2.65 Å, 3 Al at 2.64–2.83 Å, 1 Tm at 3.01 Å
Al ×4 at 0.0000 0.1542 0.5000; neighbours 3 Al at 2.63–2.92 Å, 6 Cu at 2.63–2.70 Å, 1 Tm at 2.95 Å
Al ×4 at 0.0000 0.0000 0.8013; neighbours 6 Cu at 2.51–2.61 Å, 4 Al at 2.83–2.92 Å, 2 Tm at 3.05 Å
Cu ×8 at 0.7500 0.7500 0.7500; neighbours 4 Cu at 2.51 Å, 6 Al at 2.51–2.63 Å, 2 Tm at 3.29 Å
Cu ×4 at 0.5000 0.7301 0.5000; neighbours 4 Cu at 2.51 Å, 6 Al at 2.61–2.70 Å, 2 Tm at 3.19 Å
Volume 185.7 Å³ per formula unit, formation energy -108 kcal/mol